# Relaxed crystal structure (computed, ±0.7 kcal/mol per atom)

### Sm39S56
Space group P1 (No. 1), 95 atoms in the conventional cell
Cell: a = 7.273 Å, b = 7.277 Å, c = 41.803 Å, α = 93.39 °, β = 93.19 °, γ = 109.44 °
Sm: neighbours 8 S at 2.73–3.21 Å
S: neighbours 5 to 6 Sm at 2.73–3.21 Å
Volume 2075.9 Å³ per formula unit, formation energy -5271 kcal/mol

* * *

# Relaxed crystal structures (±0.9 kcal/mol per atom)

### Sm2S3
Space group Pnma (No. 62), 20 atoms in the conventional cell
Cell: a = 7.337 Å, b = 3.957 Å, c = 15.291 Å
Sm ×4; neighbours 8 S at 2.77–3.06 Å
Sm ×4; neighbours 7 S at 2.77–2.93 Å
S ×4; neighbours 5 Sm at 2.80–2.89 Å
S ×4; neighbours 5 Sm at 2.77–2.91 Å
S ×4; neighbours 5 Sm at 2.77–3.06 Å
Volume 111.0 Å³ per formula unit, formation energy -275 kcal/mol

### Sm3S4
Space group I-43d (No. 220), 28 atoms in the conventional cell
Cell: a = 8.427 Å
Sm ×12; neighbours 8 S at 2.83–3.01 Å
S ×16; neighbours 6 Sm at 2.83–3.01 Å
Volume 149.6 Å³ per formula unit, formation energy -396 kcal/mol
Same arrangement of atoms: U3Se4, Ce3S4, Hf3N4, Zr3N4

### SmS
Space group Fm-3m (No. 225), 8 atoms in the conventional cell
Cell: a = 5.709 Å
Sm ×4; neighbours 6 S at 2.85 Å
S ×4; neighbours 6 Sm at 2.85 Å
Volume 46.5 Å³ per formula unit, formation energy -111 kcal/mol
Same arrangement of atoms: EuN, PmSe, CoH, ZnN

### Sm2S3
Space group I-42d (No. 122), 80 atoms in the conventional cell
Cell: a = 8.392 Å, c = 25.106 Å
Sm ×8; neighbours 8 S at 2.78–3.00 Å
Sm ×8; neighbours 8 S at 2.80–3.05 Å
Sm ×16; neighbours 8 S at 2.76–3.16 Å
S ×16; neighbours 6 Sm at 2.80–3.16 Å
S ×16; neighbours 5 Sm at 2.76–2.99 Å
S ×16; neighbours 5 Sm at 2.77–3.00 Å
Volume 110.5 Å³ per formula unit, formation energy -273 kcal/mol
Same arrangement of atoms: Sm2Se3, Ce2Se3, La2Se3, Pr2S3

### Sr2SmS3
Space group P4/mmm (No. 123), 6 atoms in the conventional cell
Cell: a = 4.158 Å, c = 11.412 Å
Sr ×2; neighbours 5 S at 2.94 Å
Sm ×1; neighbours 6 S at 2.94–2.98 Å
S ×2; neighbours 4 Sr at 2.94 Å, 1 Sm at 2.98 Å
S ×1; neighbours 2 Sr at 2.94 Å, 4 Sm at 2.94 Å
Volume 197.3 Å³ per formula unit, formation energy -312 kcal/mol

### Sm2ThS5
Space group Pnma (No. 62), 32 atoms in the conventional cell
Cell: a = 11.857 Å, b = 8.113 Å, c = 7.453 Å
Sm ×8; neighbours 8 S at 2.81–3.07 Å
Th ×4; neighbours 8 S at 2.71–3.61 Å
S ×8; neighbours 2 Th at 2.71–2.79 Å, 2 Sm at 2.81–2.84 Å
S ×4; neighbours 1 Th at 2.82 Å, 4 Sm at 2.95–3.07 Å
S ×4; neighbours 1 Th at 2.87 Å, 4 Sm at 2.94–2.96 Å
S ×4; neighbours 2 Th at 2.87–3.61 Å, 4 Sm at 2.88–2.95 Å
Volume 179.3 Å³ per formula unit, formation energy -433 kcal/mol

### TlSmS2
Space group R-3m (No. 166), 12 atoms in the conventional cell
Cell: a = 4.077 Å, c = 22.159 Å
Sm ×3; neighbours 6 S at 2.79 Å
Tl ×3; neighbours 6 S at 3.22 Å
S ×6; neighbours 3 Sm at 2.79 Å, 3 Tl at 3.22 Å
Volume 106.3 Å³ per formula unit, formation energy -150 kcal/mol
Same arrangement of atoms: TlLuS2, KErS2, PrYO2

### SmTmS2
Space group R-3m (No. 166), 12 atoms in the conventional cell
Cell: a = 3.924 Å, c = 19.447 Å
Sm ×3; neighbours 6 S at 2.85 Å
Tm ×3; neighbours 6 S at 2.72 Å
S ×6; neighbours 3 Tm at 2.72 Å, 3 Sm at 2.85 Å
Volume 86.4 Å³ per formula unit, formation energy -216 kcal/mol
Same arrangement of atoms: PrUS2, NaGdSe2, NaEuS2, Sc2CO